Mixtures of solids and their lowest-energy products at 0 K (computed)

Tb2Se3 + Ho = HoSe + 2 TbSe   −33 ± 5 kcal/mol
Cr2S3 + Bi2S3: no products of lower energy found
TcF4 + Hg2F2: no products of lower energy found

* * *

CsI + LuI3: no products of lower energy found
MnO + In: no products of lower energy found